# Crystal structures (computed, machine-learned potential, ±1.2 kcal/mol per atom)

Na3Hg
Space group I4/mmm (No. 139), 8 atoms in the conventional cell
Cell: a = 4.958 Å, c = 8.962 Å
Na ×4 at 0.5000 0.0000 0.7500; neighbours 4 Hg at 3.34 Å, 8 Na at 3.34–3.51 Å
Na ×2 at 0.0000 0.0000 0.5000; neighbours 8 Na at 3.34 Å, 4 Hg at 3.51 Å
Hg ×2 at 0.0000 0.0000 0.0000; neighbours 12 Na at 3.34–3.51 Å
Volume 110.2 Å³ per formula unit, formation energy -11 kcal/mol
Same arrangement of atoms: Pd3Zn, K3Ta, Rh3Si, Ba3Ho

---

Cr2FeNO10
Space group Cm (No. 8), 28 atoms in the conventional cell
Cell: a = 9.204 Å, b = 5.828 Å, c = 8.033 Å, β = 113.52 °
Cr ×2 at 0.4423 0.0000 0.7071; neighbours 4 O at 1.57–1.71 Å
Cr ×2 at 0.5198 0.0000 0.3491; neighbours 5 O at 1.57–1.98 Å
Fe ×2 at 0.0404 0.0000 0.9233; neighbours 4 O at 1.60–1.87 Å
N ×2 at 0.0414 0.0000 0.3682; neighbours 2 O at 1.26 Å
O ×2 at 0.8706 0.0000 0.9354; neighbours 1 Fe at 1.60 Å
O ×2 at 0.1908 0.0000 0.1157; neighbours 1 Fe at 1.61 Å
O ×4 at 0.5496 0.2345 0.7965; neighbours 1 Cr at 1.67 Å, 1 Fe at 1.87 Å
O ×4 at 0.4539 0.6751 0.3279; neighbours 1 N at 1.26 Å, 1 Cr at 1.98 Å
O ×2 at 0.6987 0.0000 0.4835; neighbours 1 Cr at 1.57 Å
O ×2 at 0.3892 0.0000 0.4779; neighbours 2 Cr at 1.71–1.87 Å
O ×2 at 0.2863 0.0000 0.7427; neighbours 1 Cr at 1.57 Å
O ×2 at 0.5127 0.0000 0.1484; neighbours 1 Cr at 1.59 Å
Volume 197.6 Å³ per formula unit, formation energy -304 kcal/mol